Crystal structure (calculated, from a machine-learned potential, ±0.05 eV per atom)

### PrPdSb
Space group P6_3mc (No. 186), 6 atoms in the conventional cell
Cell: a = 4.573 Å, c = 7.713 Å
Pr ×2 at 0.0000 0.0000 0.9943; neighbours 6 Pd at 3.07–3.49 Å, 6 Sb at 3.18–3.36 Å, 8 Pr at 3.86–4.57 Å
Sb ×2 at 0.6667 0.3333 0.7241; neighbours 4 Pd at 2.69–3.34 Å, 6 Pr at 3.18–3.36 Å
Pd ×2 at 0.6667 0.3333 0.2906; neighbours 4 Sb at 2.69–3.34 Å, 6 Pr at 3.07–3.49 Å
Volume 69.8 Å³ per formula unit, formation energy -3.81 eV per formula unit
Same arrangement of atoms: GdAuSn, GdZnIn, EuHgSn, ErZnGa